## Reactions of solids, 0 K (calculated)

CaSe + SrF2 -> CaF2 + SrSe   -14 ± 14 kJ/mol
2 AlBr3 + La2Se3 -> Al2Se3 + 2 LaBr3   -173 ± 40 kJ/mol


3 BeTe + 2 NdN -> Be3N2 + Nd2Te3
Formation energies (eV): BeTe -1.1170; NdN -3.1589; Be3N2 -6.2289; Nd2Te3 -8.6154.
ΔE = 1×(-6.2289) + 1×(-8.6154) − 3×(-1.1170) − 2×(-3.1589) ≈ -5.18 ± 0.3 eV

3 Li2Se + 2 LaCl3 -> 6 LiCl + La2Se3
Formation energies (eV): Li2Se -4.36; LaCl3 -11.15; LiCl -4.25; La2Se3 -11.52.
ΔE = 6×(-4.25) + 1×(-11.52) − 3×(-4.36) − 2×(-11.15) = -1.64 ± 0.5 eV

3 BaI2 + La2Te3 -> 3 BaTe + 2 LaI3
Formation energies (eV): BaI2 -6.325; La2Te3 -9.143; BaTe -4.203; LaI3 -6.978.
ΔE = 3×(-4.203) + 2×(-6.978) − 3×(-6.325) − 1×(-9.143) ≈ 1.55 ± 0.4 eV

3 CsCl + ScF3 -> 3 CsF + ScCl3
Formation energies (eV): CsCl -4.601; ScF3 -17.129; CsF -5.755; ScCl3 -9.856.
ΔE = 3×(-5.755) + 1×(-9.856) − 3×(-4.601) − 1×(-17.129) ≈ 3.81 ± 0.07 eV

2 BeSe + HfF4 -> 2 BeF2 + HfSe2
Formation energies (eV): BeSe -2.11; HfF4 -20.12; BeF2 -10.73; HfSe2 -4.61.
ΔE = 2×(-10.73) + 1×(-4.61) − 2×(-2.11) − 1×(-20.12) = -1.73 ± 0.3 eV

K2S + CaSe -> K2Se + CaS
Formation energies (eV): K2S -3.76; CaSe -4.63; K2Se -3.84; CaS -4.93.
ΔE = 1×(-3.84) + 1×(-4.93) − 1×(-3.76) − 1×(-4.63) = -0.38 ± 0.15 eV

Ca3N2 + 3 SrF2 -> 3 CaF2 + Sr3N2
Formation energies (eV): Ca3N2 -4.22; SrF2 -12.77; CaF2 -12.78; Sr3N2 -2.96.
ΔE = 3×(-12.78) + 1×(-2.96) − 1×(-4.22) − 3×(-12.77) = 1.23 ± 0.5 eV

Li3N + LaI3 -> 3 LiI + LaN
Formation energies (eV): Li3N -1.74; LaI3 -6.98; LiI -2.82; LaN -2.82.
ΔE = 3×(-2.82) + 1×(-2.82) − 1×(-1.74) − 1×(-6.98) = -2.56 ± 0.3 eV


Na2S + CaSe = Na2Se + CaS   -6 ± 3 kcal/mol
3 Ag2S + Gd2Te3 = 3 Ag2Te + Gd2S3   -89 ± 10 kcal/mol
Cs2S + BeI2 = 2 CsI + BeS   -92 ± 3 kcal/mol
3 Li2Te + 2 Ag3N = 2 Li3N + 3 Ag2Te   -7 ± 13 kcal/mol


3 BeI2 + La2Se3 → 3 BeSe + 2 LaI3   -51 ± 10 kcal/mol
3 ZnTe + 2 LuN → Zn3N2 + Lu2Te3   81 ± 8 kcal/mol
3 Cs2Se + 2 ScI3 → 6 CsI + Sc2Se3   -219 ± 12 kcal/mol
CaCl2 + SrO → CaO + SrCl2   -19 ± 1.9 kcal/mol
3 ZnF2 + La2S3 → 3 ZnS + 2 LaF3   -128 ± 7 kcal/mol
2 Nd2Te3 + 3 HfCl4 → 4 NdCl3 + 3 HfTe2   -81 ± 17 kcal/mol